# Crystal structures (calculated, ±5 kJ/mol per atom)

CaInBr3
Space group Cmcm (No. 63), 20 atoms in the conventional cell
Cell: a = 4.215 Å, b = 13.980 Å, c = 10.774 Å
Ca ×4 at 0.5000 0.0000 0.0000; neighbours 6 Br at 2.85–2.89 Å
In ×4 at 0.5000 0.2600 0.7500; neighbours 8 Br at 3.20–3.52 Å
Br ×8 at 0.5000 0.3635 0.4525; neighbours 2 Ca at 2.89 Å, 3 In at 3.49–3.52 Å
Br ×4 at 0.0000 0.4324 0.7500; neighbours 2 Ca at 2.85 Å, 2 In at 3.20 Å
Volume 158.7 Å³ per formula unit, formation energy -819 kJ/mol

Na2W3O9
Space group P-3m1 (No. 164), 14 atoms in the conventional cell
Cell: a = 5.426 Å, c = 6.648 Å
Na ×2 at 0.6667 0.3333 0.8283; neighbours 12 O at 2.69–2.72 Å
W ×1 at 0.0000 0.0000 0.0000; neighbours 6 O at 1.92 Å
W ×2 at 0.6667 0.3333 0.3363; neighbours 6 O at 1.91–1.93 Å
O ×6 at 0.8318 0.1682 0.1634; neighbours 2 W at 1.92 Å, 3 Na at 2.71 Å
O ×3 at 0.5000 0.5000 0.5000; neighbours 2 W at 1.91 Å, 2 Na at 2.69 Å
Volume 169.5 Å³ per formula unit, formation energy -3039 kJ/mol

Cd3Mn2Ge3O12
Space group I4_1/a (No. 88), 160 atoms in the conventional cell, origin choice 2
Cell: a = 12.190 Å, c = 12.274 Å
Mn ×8 at 0.5000 0.0000 0.5000; neighbours 6 O at 1.92–2.14 Å
Mn ×8 at 0.0000 0.5000 0.5000; neighbours 6 O at 1.90–2.14 Å
Cd ×16 at 0.2518 0.6247 0.9993; neighbours 8 O at 2.29–2.57 Å
Cd ×8 at 0.0000 0.7500 0.1226; neighbours 8 O at 2.37–2.51 Å
Ge ×16 at 0.7539 0.3748 0.4912; neighbours 4 O at 1.74–1.77 Å
Ge ×4 at 0.0000 0.7500 0.3750; neighbours 4 O at 1.77 Å
Ge ×4 at 0.0000 0.2500 0.1250; neighbours 4 O at 1.75 Å
O ×16 at 0.2872 0.6059 0.2047; neighbours 1 Ge at 1.77 Å, 1 Mn at 1.90 Å, 2 Cd at 2.41–2.57 Å
O ×16 at 0.7785 0.9123 0.8103; neighbours 1 Ge at 1.74 Å, 1 Mn at 2.14 Å, 2 Cd at 2.29–2.39 Å
O ×16 at 0.6999 0.2825 0.5861; neighbours 1 Ge at 1.75 Å, 1 Mn at 2.14 Å, 2 Cd at 2.29–2.51 Å
O ×16 at 0.3058 0.7825 0.8930; neighbours 1 Ge at 1.77 Å, 1 Mn at 1.92 Å, 2 Cd at 2.41 Å
O ×16 at 0.0974 0.6983 0.2816; neighbours 1 Ge at 1.77 Å, 1 Mn at 2.00 Å, 2 Cd at 2.37–2.45 Å
O ×16 at 0.8984 0.2032 0.2147; neighbours 1 Ge at 1.75 Å, 1 Mn at 1.95 Å, 2 Cd at 2.37–2.55 Å
Volume 228.0 Å³ per formula unit, formation energy -3595 kJ/mol
Same arrangement of atoms: Ca3Mn2Ge3O12, Ca3Mn2Si3O12, Ca3Ni2Si3O12, Ca3Sn2Si3O12

Ba10MgAs6Cl2O24
Space group P1 (No. 1), 43 atoms in the conventional cell
Cell: a = 7.634 Å, b = 10.533 Å, c = 10.803 Å, α = 115.21 °, β = 90.01 °, γ = 91.55 °
Ba ×1 at 0.5011 0.2974 0.6591; neighbours 8 O at 2.56–3.18 Å
Ba ×1 at 0.4805 0.6697 0.3387; neighbours 9 O at 2.58–3.17 Å
Ba ×1 at 0.7355 0.3119 0.0762; neighbours 6 O at 2.58–3.22 Å, 2 Cl at 3.19–3.50 Å
Ba ×1 at 0.9847 0.6716 0.3252; neighbours 9 O at 2.65–3.46 Å
Ba ×1 at 0.7801 0.7581 0.7613; neighbours 6 O at 2.71–2.98 Å, 2 Cl at 3.40–3.57 Å
Ba ×1 at 0.7561 0.0134 0.2616; neighbours 6 O at 2.67–3.05 Å, 2 Cl at 3.22–3.39 Å
Ba ×1 at 0.2886 0.9946 0.7761; neighbours 6 O at 2.51–3.21 Å, 2 Cl at 3.07–3.22 Å
Ba ×1 at 0.2509 0.7565 0.9934; neighbours 7 O at 2.61–3.47 Å, 2 Cl at 3.40 Å
Ba ×1 at 0.0161 0.3908 0.7359; neighbours 6 O at 2.56–2.82 Å
Ba ×1 at 0.2327 0.2876 0.2799; neighbours 6 O at 2.65–2.82 Å, 2 Cl at 3.44–3.83 Å
Mg ×1 at 0.0992 0.0724 0.5680; neighbours 5 O at 1.86–2.20 Å
As ×1 at 0.7310 0.5908 0.9745; neighbours 4 O at 1.67–1.71 Å
As ×1 at 0.2778 0.6285 0.6187; neighbours 4 O at 1.68 Å
As ×1 at 0.2458 0.9537 0.3297; neighbours 4 O at 1.66–1.71 Å
As ×1 at 0.7431 0.3863 0.4255; neighbours 4 O at 1.69 Å
As ×1 at 0.2352 0.4436 0.0519; neighbours 3 O at 1.76 Å
As ×1 at 0.7634 0.9997 0.5895; neighbours 4 O at 1.66–1.72 Å
Cl ×1 at 0.0081 0.0288 0.0096; neighbours 6 Ba at 3.22–3.50 Å
Cl ×1 at 0.5295 0.0230 0.0149; neighbours 6 Ba at 3.07–3.83 Å
O ×1 at 0.1322 0.7376 0.7280; neighbours 1 As at 1.69 Å, 3 Ba at 2.71–2.93 Å
O ×1 at 0.7249 0.5033 0.3576; neighbours 1 As at 1.69 Å, 3 Ba at 2.66–2.85 Å
O ×1 at 0.5587 0.2850 0.4006; neighbours 1 As at 1.69 Å, 3 Ba at 2.77–3.05 Å
O ×1 at 0.2132 0.5652 0.4530; neighbours 1 As at 1.69 Å, 3 Ba at 2.73–2.82 Å
O ×1 at 0.4077 0.3920 0.1275; neighbours 1 As at 1.76 Å, 3 Ba at 2.65–2.88 Å
O ×1 at 0.2969 0.4954 0.6645; neighbours 1 As at 1.68 Å, 3 Ba at 2.62–3.47 Å
O ×1 at 0.2231 0.1982 0.7221; neighbours 1 Mg at 1.86 Å, 3 Ba at 2.51–2.56 Å
O ×1 at 0.2458 0.6266 0.1518; neighbours 1 As at 1.76 Å, 3 Ba at 2.58–2.65 Å
O ×1 at 0.7883 0.4697 0.5948; neighbours 1 As at 1.69 Å, 3 Ba at 2.68–3.07 Å
O ×1 at 0.9399 0.9456 0.6463; neighbours 1 As at 1.69 Å, 1 Mg at 2.20 Å, 3 Ba at 2.94–3.46 Å
O ×1 at 0.0556 0.4040 0.1333; neighbours 1 As at 1.76 Å, 3 Ba at 2.58–2.76 Å
O ×1 at 0.7201 0.4126 0.8854; neighbours 1 As at 1.71 Å, 3 Ba at 2.69–2.76 Å
O ×1 at 0.2307 0.8927 0.4534; neighbours 1 As at 1.71 Å, 1 Mg at 2.06 Å, 3 Ba at 2.81–3.21 Å
O ×1 at 0.9215 0.6435 0.9265; neighbours 1 As at 1.70 Å, 3 Ba at 2.70–2.78 Å
O ×1 at 0.5734 0.6657 0.9231; neighbours 1 As at 1.67 Å, 2 Ba at 2.66–2.80 Å
O ×1 at 0.2211 0.1273 0.4257; neighbours 1 As at 1.69 Å, 1 Mg at 2.07 Å, 2 Ba at 2.76–3.18 Å
O ×1 at 0.8959 0.2725 0.3334; neighbours 1 As at 1.69 Å, 3 Ba at 2.65–3.22 Å
O ×1 at 0.5993 0.0554 0.6986; neighbours 1 As at 1.66 Å, 2 Ba at 2.67–2.88 Å
O ×1 at 0.7293 0.6282 0.1415; neighbours 1 As at 1.68 Å, 3 Ba at 2.67–3.10 Å
O ×1 at 0.0660 0.8902 0.2300; neighbours 1 As at 1.68 Å, 3 Ba at 2.68–2.95 Å
O ×1 at 0.7136 0.8749 0.4330; neighbours 1 As at 1.68 Å, 3 Ba at 2.61–2.89 Å
O ×1 at 0.4291 0.9104 0.2410; neighbours 1 As at 1.66 Å, 3 Ba at 2.67–3.17 Å
O ×1 at 0.4631 0.7272 0.6366; neighbours 1 As at 1.69 Å, 3 Ba at 2.71–3.01 Å
O ×1 at 0.8497 0.1358 0.5588; neighbours 1 As at 1.72 Å, 1 Mg at 2.05 Å, 3 Ba at 2.82–3.14 Å
Volume 785.6 Å³ per formula unit, formation energy -10875 kJ/mol

Co3SbP4O16
Space group Pm (No. 6), 24 atoms in the conventional cell
Cell: a = 4.791 Å, b = 5.765 Å, c = 9.698 Å, β = 90.01 °
Co ×1 at 0.9374 0.5000 0.2653; neighbours 6 O at 1.83–2.07 Å
Co ×1 at 0.5711 0.5000 0.7776; neighbours 6 O at 1.93–2.27 Å
Co ×1 at 0.4236 0.0000 0.2365; neighbours 6 O at 2.00–2.19 Å
Sb ×1 at 0.0652 0.0000 0.7171; neighbours 6 O at 1.91–2.05 Å, 1 P at 2.77 Å
P ×1 at 0.8776 0.0000 0.4090; neighbours 4 O at 1.49–1.62 Å
P ×1 at 0.6423 0.0000 0.9123; neighbours 4 O at 1.46–1.59 Å, 1 Sb at 2.77 Å
P ×1 at 0.3715 0.5000 0.0932; neighbours 4 O at 1.51–1.55 Å
P ×1 at 0.1007 0.5000 0.5786; neighbours 4 O at 1.48–1.61 Å
O ×1 at 0.7972 0.0000 0.5710; neighbours 1 P at 1.62 Å, 1 Sb at 1.91 Å
O ×2 at 0.7359 0.7889 0.3441; neighbours 1 P at 1.53 Å, 2 Co at 2.07–2.19 Å
O ×1 at 0.7976 0.5000 0.6108; neighbours 1 P at 1.49 Å, 1 Co at 1.95 Å
O ×1 at 0.6844 0.5000 0.1236; neighbours 1 P at 1.53 Å, 1 Co at 1.83 Å
O ×2 at 0.8043 0.7988 0.8346; neighbours 1 P at 1.59 Å, 1 Sb at 2.05 Å, 1 Co at 2.13 Å
O ×1 at 0.6677 0.0000 0.0622; neighbours 1 P at 1.46 Å, 1 Co at 2.05 Å
O ×1 at 0.3347 0.5000 0.9381; neighbours 1 P at 1.51 Å, 1 Co at 1.93 Å
O ×2 at 0.2215 0.2928 0.1636; neighbours 1 P at 1.55 Å, 2 Co at 2.06 Å
O ×1 at 0.3339 0.0000 0.8661; neighbours 1 P at 1.54 Å, 1 Sb at 1.94 Å
O ×1 at 0.1897 0.0000 0.4078; neighbours 1 P at 1.49 Å, 1 Co at 2.00 Å
O ×2 at 0.2532 0.2897 0.6579; neighbours 1 P at 1.61 Å, 1 Sb at 1.98 Å, 1 Co at 2.27 Å
O ×1 at 0.1759 0.5000 0.4303; neighbours 1 P at 1.48 Å, 1 Co at 1.97 Å
Volume 267.8 Å³ per formula unit, formation energy -4630 kJ/mol

MgGd2Se4
Space group I-42d (No. 122), 28 atoms in the conventional cell
Cell: a = 8.475 Å, c = 8.930 Å
Gd ×8 at 0.2500 0.3766 0.8750; neighbours 8 Se at 2.83–3.16 Å
Mg ×4 at 0.5000 0.0000 0.7500; neighbours 8 Se at 2.71–3.26 Å
Se ×16 at 0.1942 0.4317 0.5587; neighbours 2 Mg at 2.71–3.26 Å, 4 Gd at 2.83–3.16 Å
Volume 160.3 Å³ per formula unit, formation energy -1284 kJ/mol
Same arrangement of atoms: BaPr2Se4, Yb2SmS4, PbCe2S4, SrPr2S4

TbCo2Si2
Space group I4/mmm (No. 139), 10 atoms in the conventional cell
Cell: a = 3.875 Å, c = 9.754 Å
Tb ×2 at 0.0000 0.0000 0.0000; neighbours 10 Si at 3.01–3.63 Å, 8 Co at 3.11 Å, 4 Tb at 3.87 Å
Co ×4 at 0.5000 0.0000 0.7500; neighbours 4 Si at 2.28 Å, 4 Co at 2.74 Å, 4 Tb at 3.11 Å
Si ×4 at 0.0000 0.0000 0.6276; neighbours 4 Co at 2.28 Å, 1 Si at 2.49 Å, 5 Tb at 3.01–3.63 Å
Volume 73.2 Å³ per formula unit, formation energy -392 kJ/mol
Same arrangement of atoms: CePd2Ge2, LaCo2Ge2, TmNi2P2, SrPt2Si2

Na10Zr4Si9Ge4S3O48
Space group P1 (No. 1), 234 atoms in the conventional cell
Cell: a = 8.729 Å, b = 15.107 Å, c = 22.190 Å, α = 90.01 °, β = 90.01 °, γ = 90.00 °
Na: neighbours 5 to 9 O at 2.20–3.04 Å
Zr: neighbours 6 O at 1.94–2.37 Å
Si: neighbours 4 O at 1.59–1.68 Å
Ge: neighbours 5 to 6 O at 1.74–2.22 Å
S: neighbours 4 O at 1.44–1.50 Å
O: neighbours 0 to 1 S at 1.44–1.50 Å, 0 to 1 Ge at 1.74–2.22 Å, 0 to 3 Na at 2.20–3.04 Å, 0 to 1 Zr at 1.94–2.37 Å, 0 to 1 Si at 1.59–1.68 Å
Volume 975.3 Å³ per formula unit, formation energy -19716 kJ/mol